# Relaxed crystal structures (calculated, ±4 kJ/mol per atom)

Ba2GdPaO6
Space group Fm-3m (No. 225), 40 atoms in the conventional cell
Cell: a = 8.822 Å
Ba ×8 at 0.2500 0.2500 0.2500; neighbours 12 O at 3.12 Å
Gd ×4 at 0.5000 0.5000 0.5000; neighbours 6 O at 2.25 Å
Pa ×4 at 0.0000 0.5000 0.5000; neighbours 6 O at 2.16 Å
O ×24 at 0.2448 0.0000 0.0000; neighbours 1 Pa at 2.16 Å, 1 Gd at 2.25 Å, 4 Ba at 3.12 Å
Volume 171.6 Å³ per formula unit, formation energy -3510 kJ/mol
Same arrangement of atoms: K2NaTlCl6, Cs2RbPrCl6, Ba2LuIrO6, RbK2BiBr6

BaPdGd2O5
Space group P4/mbm (No. 127), 18 atoms in the conventional cell
Cell: a = 6.571 Å, c = 5.848 Å
Ba ×2 at 0.0000 0.0000 0.0000; neighbours 10 O at 2.92 Å
Gd ×4 at 0.1727 0.3273 0.5000; neighbours 8 O at 2.24–2.52 Å
Pd ×2 at 0.0000 0.5000 0.0000; neighbours 4 O at 1.99 Å
O ×8 at 0.8584 0.3584 0.2550; neighbours 1 Pd at 1.99 Å, 3 Gd at 2.24–2.52 Å, 2 Ba at 2.94 Å
O ×2 at 0.5000 0.5000 0.5000; neighbours 4 Gd at 2.43 Å, 2 Ba at 2.92 Å
Volume 126.3 Å³ per formula unit, formation energy -2594 kJ/mol
Same arrangement of atoms: BaPdHo2O5, BaEu2PtO5, BaPdPr2O5, BaLa2PtO5

Ba2GdReO6
Space group Fm-3m (No. 225), 40 atoms in the conventional cell
Cell: a = 8.407 Å
Ba ×8 at 0.7500 0.7500 0.7500; neighbours 12 O at 2.98 Å
Gd ×4 at 0.0000 0.0000 0.0000; neighbours 6 O at 2.24 Å
Re ×4 at 0.0000 0.0000 0.5000; neighbours 6 O at 1.96 Å
O ×24 at 0.7335 0.0000 0.0000; neighbours 1 Re at 1.96 Å, 1 Gd at 2.24 Å, 4 Ba at 2.98 Å
Volume 148.5 Å³ per formula unit, formation energy -2796 kJ/mol
Same arrangement of atoms: K2NaCeF6, Cs2KPrF6, Cs2NaTlBr6, Rb2NaPrBr6

Ba6GdRe3O18
Space group C2/m (No. 12), 112 atoms in the conventional cell
Cell: a = 10.048 Å, b = 17.400 Å, c = 9.904 Å, β = 109.77 °
Ba ×4 at 0.2200 0.5000 0.6252; neighbours 12 O at 2.81–3.00 Å
Ba ×8 at 0.7017 0.6604 0.6240; neighbours 12 O at 2.81–3.02 Å
Ba ×4 at 0.3692 0.5000 0.1116; neighbours 12 O at 2.85–2.99 Å
Ba ×8 at 0.8700 0.6673 0.1071; neighbours 12 O at 2.83–2.97 Å
Gd ×4 at 0.0000 0.6669 0.5000; neighbours 6 O at 2.22 Å
Re ×8 at 0.0748 0.1649 0.2282; neighbours 6 O at 1.81–1.99 Å
Re ×4 at 0.0792 0.5000 0.2287; neighbours 6 O at 1.82–1.98 Å
O ×8 at 0.1244 0.2459 0.1374; neighbours 1 Re at 1.83 Å, 4 Ba at 2.87–2.92 Å
O ×8 at 0.6218 0.4109 0.1265; neighbours 1 Re at 1.82 Å, 4 Ba at 2.85–2.94 Å
O ×8 at 0.1205 0.5786 0.1289; neighbours 1 Re at 1.82 Å, 4 Ba at 2.83–2.90 Å
O ×8 at 0.8865 0.1683 0.1286; neighbours 1 Re at 1.81 Å, 4 Ba at 2.83–2.94 Å
O ×4 at 0.8877 0.5000 0.1351; neighbours 1 Re at 1.83 Å, 4 Ba at 2.89–2.92 Å
O ×8 at 0.9559 0.2437 0.6393; neighbours 1 Re at 1.99 Å, 1 Gd at 2.22 Å, 4 Ba at 2.91–3.01 Å
O ×8 at 0.9529 0.9054 0.6435; neighbours 1 Re at 1.85 Å, 4 Ba at 2.82–2.98 Å
O ×8 at 0.9587 0.5769 0.6408; neighbours 1 Re at 1.98 Å, 1 Gd at 2.23 Å, 4 Ba at 2.92–3.00 Å
O ×8 at 0.2259 0.6666 0.6408; neighbours 1 Re at 1.98 Å, 1 Gd at 2.23 Å, 4 Ba at 2.90–3.02 Å
O ×4 at 0.7378 0.5000 0.6415; neighbours 1 Re at 1.85 Å, 4 Ba at 2.81–2.99 Å
Volume 407.4 Å³ per formula unit, formation energy -7254 kJ/mol

Ba2GdReO6
Space group C2/m (No. 12), 20 atoms in the conventional cell
Cell: a = 10.286 Å, b = 5.938 Å, c = 5.954 Å, β = 125.33 °
Ba ×4 at 0.2503 0.5000 0.7508; neighbours 12 O at 2.82–3.14 Å
Gd ×2 at 0.5000 0.5000 0.5000; neighbours 6 O at 2.25 Å
Re ×2 at 0.5000 0.0000 0.0000; neighbours 6 O at 1.96 Å
O ×4 at 0.2669 0.0000 0.7392; neighbours 1 Re at 1.96 Å, 1 Gd at 2.25 Å, 4 Ba at 2.82–3.14 Å
O ×8 at 0.5141 0.7663 0.7810; neighbours 1 Re at 1.97 Å, 1 Gd at 2.25 Å, 4 Ba at 2.89–3.06 Å
Volume 148.3 Å³ per formula unit, formation energy -2797 kJ/mol

BaSrGd4O8
Space group Pmc2_1 (No. 26), 28 atoms in the conventional cell
Cell: a = 3.479 Å, b = 12.122 Å, c = 10.244 Å
Ba ×2 at 0.5000 0.6007 0.7497; neighbours 8 O at 2.72–2.90 Å
Sr ×2 at 0.0000 0.8974 0.2531; neighbours 8 O at 2.63–3.02 Å
Gd ×2 at 0.5000 0.6437 0.0812; neighbours 6 O at 2.30–2.35 Å
Gd ×2 at 0.0000 0.8655 0.9214; neighbours 6 O at 2.24–2.38 Å
Gd ×2 at 0.5000 0.1361 0.0753; neighbours 6 O at 2.23–2.38 Å
Gd ×2 at 0.0000 0.3590 0.9238; neighbours 6 O at 2.27–2.40 Å
O ×2 at 0.5000 0.0713 0.2866; neighbours 3 Gd at 2.30–2.35 Å, 2 Sr at 2.75 Å
O ×2 at 0.0000 0.4170 0.7124; neighbours 3 Gd at 2.28–2.32 Å, 2 Ba at 2.85 Å
O ×2 at 0.5000 0.7702 0.3726; neighbours 3 Gd at 2.37–2.40 Å, 2 Sr at 2.63 Å
O ×2 at 0.0000 0.7354 0.6223; neighbours 3 Gd at 2.33–2.38 Å, 2 Ba at 2.72 Å
O ×2 at 0.5000 0.8332 0.0758; neighbours 3 Gd at 2.30–2.38 Å, 2 Sr at 2.63 Å
O ×2 at 0.0000 0.6779 0.9325; neighbours 3 Gd at 2.28–2.35 Å, 2 Ba at 2.72 Å
O ×2 at 0.5000 0.4677 0.9854; neighbours 3 Gd at 2.27–2.35 Å, 2 Ba at 2.83–2.90 Å
O ×2 at 0.0000 0.0357 0.0078; neighbours 3 Gd at 2.23 Å, 2 Sr at 2.73–3.02 Å
Volume 216.0 Å³ per formula unit, formation energy -4841 kJ/mol

BaSrGdVO6
Space group F-43m (No. 216), 40 atoms in the conventional cell
Cell: a = 8.210 Å
Ba ×4 at 0.7500 0.7500 0.7500; neighbours 12 O at 2.91 Å
Sr ×4 at 0.7500 0.7500 0.2500; neighbours 12 O at 2.91 Å
Gd ×4 at 0.5000 0.5000 0.5000; neighbours 6 O at 2.23 Å
V ×4 at 0.0000 0.5000 0.5000; neighbours 6 O at 1.88 Å
O ×24 at 0.2286 0.5000 0.5000; neighbours 1 V at 1.88 Å, 1 Gd at 2.23 Å, 2 Sr at 2.91 Å, 2 Ba at 2.91 Å
Volume 138.4 Å³ per formula unit, formation energy -3010 kJ/mol
Same arrangement of atoms: SrCaPrFeO6, NaEuDySbO6, BaInZrNbO6, SrZnLaNbO6

Ba2GdUO6
Space group Fm-3m (No. 225), 40 atoms in the conventional cell
Cell: a = 8.767 Å
Ba ×8 at 0.7500 0.2500 0.2500; neighbours 12 O at 3.10 Å
Gd ×4 at 0.0000 0.0000 0.0000; neighbours 6 O at 2.25 Å
U ×4 at 0.5000 0.0000 0.0000; neighbours 6 O at 2.13 Å
O ×24 at 0.7432 0.0000 0.0000; neighbours 1 U at 2.13 Å, 1 Gd at 2.25 Å, 4 Ba at 3.10 Å
Volume 168.4 Å³ per formula unit, formation energy -3422 kJ/mol
Same arrangement of atoms: K2LiYBr6, Ba2YBiO6, MgLa2ZrO6, Cs2RbTlI6